## Crystal structures (calculated, ±0.03 eV/atom)

### Li9Co5Mn2O16
Space group Cm (No. 8), 64 atoms in the conventional cell
Cell: a = 20.355 Å, b = 2.870 Å, c = 9.835 Å, β = 106.69 °
Li ×2 at 0.4419 0.0000 0.2211; neighbours 4 O at 1.93–2.08 Å
Li ×2 at 0.3107 0.0000 0.5323; neighbours 6 O at 1.96–2.38 Å
Li ×2 at 0.1884 0.0000 0.9432; neighbours 6 O at 2.03–2.24 Å
Li ×2 at 0.3138 0.5000 0.0720; neighbours 6 O at 1.95–2.27 Å
Li ×2 at 0.1874 0.5000 0.4329; neighbours 6 O at 1.95–2.27 Å
Li ×2 at 0.0646 0.5000 0.7998; neighbours 6 O at 1.98–2.26 Å
Li ×2 at 0.0692 0.0000 0.3523; neighbours 4 O at 1.89–2.01 Å
Li ×2 at 0.4377 0.5000 0.6732; neighbours 6 O at 1.93–2.23 Å
Li ×2 at 0.3771 0.5000 0.3744; neighbours 6 O at 2.09–2.12 Å
Mn ×2 at 0.4978 0.5000 0.9929; neighbours 6 O at 1.81–1.99 Å
Mn ×2 at 0.3705 0.0000 0.8659; neighbours 6 O at 1.86–1.94 Å
Co ×2 at 0.2495 0.5000 0.7483; neighbours 6 O at 1.88–1.96 Å
Co ×2 at 0.1279 0.5000 0.1364; neighbours 6 O at 1.92–2.18 Å
Co ×2 at 0.4911 0.0000 0.5021; neighbours 6 O at 1.78–2.25 Å
Co ×2 at 0.2629 0.0000 0.2498; neighbours 6 O at 1.77–2.44 Å
Co ×2 at 0.1280 0.0000 0.6323; neighbours 6 O at 1.90–1.95 Å
O ×2 at 0.0188 0.5000 0.1208; neighbours 2 Mn at 1.87 Å, 1 Li at 2.08 Å, 1 Co at 2.18 Å
O ×2 at 0.4100 0.0000 0.5370; neighbours 1 Co at 1.78 Å, 5 Li at 1.93–2.11 Å
O ×2 at 0.2824 0.0000 0.8855; neighbours 1 Mn at 1.86 Å, 2 Co at 1.95 Å, 3 Li at 2.15–2.27 Å
O ×2 at 0.4009 0.5000 0.9983; neighbours 3 Mn at 1.92–1.99 Å, 1 Li at 2.10 Å
O ×2 at 0.2762 0.5000 0.3942; neighbours 4 Li at 1.95–2.12 Å, 2 Co at 1.98 Å
O ×2 at 0.1606 0.5000 0.7689; neighbours 3 Co at 1.88–1.95 Å, 3 Li at 2.06–2.18 Å
O ×2 at 0.1467 0.0000 0.2725; neighbours 3 Co at 1.92–2.44 Å, 3 Li at 1.95–2.12 Å
O ×2 at 0.0388 0.0000 0.6558; neighbours 3 Co at 1.90–2.11 Å, 3 Li at 1.98–2.11 Å
O ×2 at 0.3428 0.0000 0.2113; neighbours 1 Co at 1.77 Å, 5 Li at 1.95–2.12 Å
O ×2 at 0.2205 0.0000 0.6188; neighbours 3 Co at 1.90–1.92 Å, 3 Li at 2.23–2.27 Å
O ×2 at 0.0834 0.0000 0.9727; neighbours 1 Mn at 1.81 Å, 2 Co at 2.15 Å, 3 Li at 2.17–2.24 Å
O ×2 at 0.2149 0.5000 0.0951; neighbours 3 Co at 1.93–2.12 Å, 3 Li at 2.03–2.09 Å
O ×2 at 0.1016 0.5000 0.4998; neighbours 3 Co at 1.91–2.25 Å, 3 Li at 2.01–2.04 Å
O ×2 at 0.4640 0.0000 0.8541; neighbours 3 Mn at 1.94–1.96 Å, 3 Li at 2.23–2.26 Å
O ×2 at 0.4764 0.5000 0.3527; neighbours 4 Li at 1.89–2.09 Å, 2 Co at 2.01 Å
O ×2 at 0.3434 0.5000 0.7336; neighbours 2 Mn at 1.91 Å, 1 Co at 1.96 Å, 3 Li at 2.17–2.38 Å
Volume 275.1 Å³ per formula unit, formation energy -1.793 eV/atom

### Li9Co5Mn2O16
Space group P2/m (No. 10), 32 atoms in the conventional cell
Cell: a = 5.676 Å, b = 5.610 Å, c = 7.999 Å, β = 91.34 °
Li ×1 at 0.5000 0.0000 0.0000; neighbours 6 O at 2.00–2.11 Å
Li ×4 at 0.2434 0.7410 0.7629; neighbours 6 O at 1.99–2.18 Å
Li ×1 at 0.5000 0.5000 0.0000; neighbours 6 O at 2.10 Å
Li ×1 at 0.0000 0.5000 0.5000; neighbours 6 O at 1.98–2.08 Å
Li ×1 at 0.0000 0.0000 0.5000; neighbours 6 O at 2.09 Å
Li ×1 at 0.0000 0.5000 0.0000; neighbours 6 O at 2.00–2.03 Å
Mn ×1 at 0.0000 0.0000 0.0000; neighbours 6 O at 1.90–1.92 Å
Mn ×1 at 0.5000 0.5000 0.5000; neighbours 6 O at 1.90 Å
Co ×4 at 0.7521 0.7488 0.7517; neighbours 6 O at 1.89–1.95 Å
Co ×1 at 0.5000 0.0000 0.5000; neighbours 6 O at 1.90–1.91 Å
O ×4 at 0.2380 0.2372 0.0114; neighbours 1 Co at 1.90 Å, 1 Mn at 1.90 Å, 4 Li at 1.99–2.10 Å
O ×2 at 0.9815 0.0000 0.7601; neighbours 2 Co at 1.92 Å, 1 Mn at 1.92 Å, 3 Li at 2.08 Å
O ×2 at 0.4791 0.0000 0.2630; neighbours 3 Co at 1.90–1.93 Å, 3 Li at 2.11–2.16 Å
O ×4 at 0.7279 0.7489 0.5083; neighbours 1 Mn at 1.90 Å, 2 Co at 1.91–1.95 Å, 3 Li at 2.08–2.18 Å
O ×2 at 0.4811 0.5000 0.2617; neighbours 1 Mn at 1.91 Å, 2 Co at 1.92 Å, 3 Li at 2.08–2.10 Å
O ×2 at 0.9772 0.5000 0.7463; neighbours 2 Co at 1.89 Å, 4 Li at 1.98–2.03 Å
Volume 254.7 Å³ per formula unit, formation energy -1.901 eV/atom

### Li9Co5Mn2O16
Space group C2 (No. 5), 64 atoms in the conventional cell
Cell: a = 15.972 Å, b = 5.603 Å, c = 5.694 Å, β = 91.11 °
Li ×2 at 0.5000 0.3617 0.5000; neighbours 6 O at 2.05–2.12 Å
Li ×4 at 0.6186 0.1312 0.7557; neighbours 6 O at 2.00–2.19 Å
Li ×2 at 0.5000 0.8821 0.5000; neighbours 6 O at 1.97–2.11 Å
Li ×4 at 0.6205 0.6194 0.7532; neighbours 6 O at 2.04–2.15 Å
Li ×4 at 0.7495 0.3769 0.0017; neighbours 6 O at 1.96–2.10 Å
Li ×2 at 0.5000 0.3664 0.0000; neighbours 6 O at 1.97–2.04 Å
Mn ×4 at 0.3779 0.6220 0.7533; neighbours 6 O at 1.83–1.97 Å
Co ×4 at 0.6243 0.1262 0.2495; neighbours 6 O at 1.89–1.93 Å
Co ×4 at 0.7502 0.8764 0.4999; neighbours 6 O at 1.90–1.93 Å
Co ×2 at 0.5000 0.8761 0.0000; neighbours 6 O at 1.90–1.94 Å
O ×4 at 0.4926 0.6338 0.7569; neighbours 1 Mn at 1.83 Å, 1 Co at 1.94 Å, 4 Li at 2.02–2.12 Å
O ×4 at 0.6270 0.3801 0.0236; neighbours 1 Mn at 1.86 Å, 1 Co at 1.92 Å, 4 Li at 1.96–2.07 Å
O ×4 at 0.4937 0.1121 0.7617; neighbours 2 Co at 1.89 Å, 4 Li at 1.97–2.05 Å
O ×4 at 0.6204 0.8741 0.0200; neighbours 1 Mn at 1.91 Å, 2 Co at 1.92 Å, 3 Li at 2.08 Å
O ×4 at 0.7450 0.6278 0.2709; neighbours 2 Co at 1.91 Å, 1 Mn at 1.97 Å, 3 Li at 2.08–2.19 Å
O ×4 at 0.7452 0.1261 0.2730; neighbours 3 Co at 1.91–1.93 Å, 3 Li at 2.09–2.15 Å
O ×4 at 0.8707 0.8766 0.5203; neighbours 1 Mn at 1.91 Å, 2 Co at 1.92 Å, 3 Li at 2.07–2.10 Å
O ×4 at 0.8685 0.3743 0.5197; neighbours 2 Co at 1.90–1.93 Å, 1 Mn at 1.94 Å, 3 Li at 2.11–2.14 Å
Volume 254.7 Å³ per formula unit, formation energy -1.908 eV/atom

### Li2CoMn3O8
Space group P4_332 (No. 212), 56 atoms in the conventional cell
Cell: a = 8.163 Å
Li ×8 at 0.0034 0.0034 0.0034; neighbours 4 O at 1.94–1.96 Å
Mn ×12 at 0.1190 0.1310 0.6250; neighbours 6 O at 1.88–1.93 Å
Co ×4 at 0.1250 0.8750 0.3750; neighbours 6 O at 2.08 Å
O ×24 at 0.0984 0.1279 0.3927; neighbours 2 Mn at 1.88–1.90 Å, 1 Li at 1.96 Å, 1 Co at 2.08 Å
O ×8 at 0.1165 0.6165 0.8835; neighbours 3 Mn at 1.93 Å, 1 Li at 1.94 Å
Volume 136.0 Å³ per formula unit, formation energy -1.964 eV/atom

### Li7Co3Mn2O12
Space group P1 (No. 1), 24 atoms in the conventional cell
Cell: a = 2.864 Å, b = 4.901 Å, c = 14.281 Å, α = 81.31 °, β = 85.19 °, γ = 88.76 °
Li ×1 at 0.7538 0.7429 0.4966; neighbours 6 O at 1.94–2.19 Å
Li ×1 at 0.6088 0.9266 0.8256; neighbours 6 O at 2.05–2.12 Å
Li ×1 at 0.3897 0.0895 0.1817; neighbours 6 O at 2.02–2.24 Å
Li ×1 at 0.1089 0.4272 0.8255; neighbours 6 O at 2.06–2.12 Å
Li ×1 at 0.8891 0.5796 0.1779; neighbours 6 O at 1.93–2.17 Å
Li ×1 at 0.2532 0.2363 0.4934; neighbours 6 O at 2.06–2.18 Å
Li ×1 at 0.8209 0.1632 0.3362; neighbours 6 O at 1.97–2.08 Å
Mn ×1 at 0.9994 0.0047 0.0000; neighbours 6 O at 1.91–2.14 Å, 2 Mn at 2.81 Å
Mn ×1 at 0.4988 0.5044 0.0002; neighbours 6 O at 1.91–2.16 Å, 2 Mn at 2.81 Å
Co ×1 at 0.6787 0.3322 0.6638; neighbours 6 O at 1.91–1.94 Å
Co ×1 at 0.3205 0.6626 0.3364; neighbours 6 O at 1.79–1.93 Å
Co ×1 at 0.1788 0.8324 0.6635; neighbours 6 O at 1.91–1.94 Å
O ×1 at 0.6525 0.6356 0.7356; neighbours 3 Co at 1.93 Å, 3 Li at 2.05–2.11 Å
O ×1 at 0.4244 0.7902 0.0775; neighbours 3 Mn at 1.91–2.11 Å, 3 Li at 2.17–2.24 Å
O ×1 at 0.2837 0.9225 0.4121; neighbours 1 Co at 1.79 Å, 5 Li at 1.99–2.08 Å
O ×1 at 0.9176 0.2863 0.0797; neighbours 3 Mn at 1.92–2.14 Å, 3 Li at 2.15–2.17 Å
O ×1 at 0.7948 0.4738 0.4093; neighbours 2 Co at 1.92 Å, 4 Li at 1.94–2.13 Å
O ×1 at 0.1523 0.1347 0.7358; neighbours 3 Co at 1.93–1.94 Å, 3 Li at 2.06–2.11 Å
O ×1 at 0.8465 0.8516 0.2628; neighbours 2 Co at 1.92 Å, 4 Li at 1.93–2.12 Å
O ×1 at 0.7045 0.0299 0.5929; neighbours 3 Co at 1.91–1.93 Å, 3 Li at 2.11–2.18 Å
O ×1 at 0.5780 0.2220 0.9200; neighbours 3 Mn at 1.92–2.14 Å, 3 Li at 2.11 Å
O ×1 at 0.2042 0.5275 0.5940; neighbours 3 Co at 1.91 Å, 3 Li at 2.12–2.19 Å
O ×1 at 0.0829 0.7228 0.9195; neighbours 3 Mn at 1.92–2.16 Å, 3 Li at 2.09–2.12 Å
O ×1 at 0.3580 0.4017 0.2599; neighbours 1 Co at 1.80 Å, 5 Li at 1.96–2.08 Å
Volume 197.5 Å³ per formula unit, formation energy -1.852 eV/atom

### Li7Co3Mn2O12
Space group P-1 (No. 2), 24 atoms in the conventional cell
Cell: a = 4.953 Å, b = 5.604 Å, c = 7.437 Å, α = 79.45 °, β = 77.69 °, γ = 73.44 °
Li ×2 at 0.5009 0.6509 0.8504; neighbours 6 O at 2.00–2.18 Å
Li ×2 at 0.5059 0.8256 0.1580; neighbours 6 O at 1.97–2.16 Å
Li ×1 at 0.5000 0.5000 0.5000; neighbours 6 O at 1.98–2.10 Å
Li ×1 at 0.5000 0.0000 0.5000; neighbours 6 O at 2.06–2.09 Å
Li ×1 at 0.0000 0.5000 0.0000; neighbours 6 O at 2.00–2.03 Å
Mn ×2 at 0.9978 0.8270 0.6744; neighbours 6 O at 1.84–1.96 Å
Co ×1 at 0.0000 0.0000 0.0000; neighbours 6 O at 1.91 Å
Co ×2 at 0.9968 0.3338 0.6690; neighbours 6 O at 1.88–1.96 Å
O ×2 at 0.7800 0.6617 0.5823; neighbours 1 Mn at 1.90 Å, 2 Co at 1.92–1.96 Å, 3 Li at 2.08–2.17 Å
O ×2 at 0.7716 0.8421 0.9044; neighbours 1 Mn at 1.84 Å, 1 Co at 1.93 Å, 4 Li at 2.02–2.08 Å
O ×2 at 0.7730 0.3188 0.9072; neighbours 2 Co at 1.88–1.91 Å, 4 Li at 1.97–2.01 Å
O ×2 at 0.7724 0.4890 0.2619; neighbours 1 Mn at 1.85 Å, 1 Co at 1.91 Å, 4 Li at 1.98–2.11 Å
O ×2 at 0.7816 0.9939 0.2472; neighbours 1 Mn at 1.91 Å, 2 Co at 1.92 Å, 3 Li at 2.09–2.18 Å
O ×2 at 0.7788 0.1567 0.5777; neighbours 1 Co at 1.95 Å, 2 Mn at 1.95 Å, 3 Li at 2.06–2.16 Å
Volume 191.7 Å³ per formula unit, formation energy -1.957 eV/atom